Relaxed crystal structures (computed, from a machine-learned potential, ±0.03 eV per atom)

### MgTa2Te4Br10O
Space group P1 (No. 1), 18 atoms in the conventional cell
Cell: a = 6.819 Å, b = 9.087 Å, c = 9.442 Å, α = 78.50 °, β = 83.59 °, γ = 74.90 °
Mg ×1; neighbours 3 Br at 2.52–2.58 Å, 3 Te at 2.97–3.03 Å
Ta ×1; neighbours 1 O at 1.82 Å, 5 Br at 2.45–2.77 Å
Ta ×1; neighbours 1 O at 1.98 Å, 5 Br at 2.41–2.71 Å
Te ×1; neighbours 2 Te at 2.77–2.81 Å, 1 Mg at 3.03 Å
Te ×1; neighbours 2 Te at 2.75–2.80 Å, 1 Mg at 3.00 Å
Te ×1; neighbours 2 Te at 2.80 Å, 1 Mg at 2.97 Å
Te ×1; neighbours 2 Te at 2.75–2.77 Å
Br ×1; neighbours 1 Mg at 2.52 Å, 1 Ta at 2.77 Å
Br ×1; neighbours 1 Ta at 2.51 Å
Br ×1; neighbours 1 Ta at 2.45 Å
Br ×1; neighbours 1 Mg at 2.58 Å, 1 Ta at 2.67 Å
Br ×1; neighbours 1 Mg at 2.56 Å, 1 Ta at 2.71 Å
Br ×1; neighbours 1 Ta at 2.45 Å
Br ×1; neighbours 1 Ta at 2.46 Å
Br ×1; neighbours 1 Ta at 2.51 Å
Br ×1; neighbours 1 Ta at 2.41 Å
Br ×1; neighbours 1 Ta at 2.47 Å
O ×1; neighbours 2 Ta at 1.82–1.98 Å
Volume 552.4 Å³ per formula unit, formation energy -17.46 eV per formula unit

---

### MgTeBr6O6
Space group Pa-3 (No. 205), 56 atoms in the conventional cell
Cell: a = 11.049 Å
Mg ×4; neighbours 6 O at 2.09 Å
Te ×4; neighbours 6 Br at 2.85 Å
Br ×24; neighbours 1 O at 1.74 Å, 1 Te at 2.85 Å
O ×24; neighbours 1 Br at 1.74 Å, 1 Mg at 2.09 Å
Volume 337.3 Å³ per formula unit, formation energy -0.67 eV per formula unit

---

### MgTeBr6O6
Space group P1 (No. 1), 56 atoms in the conventional cell
Cell: a = 10.286 Å, b = 10.393 Å, c = 12.130 Å, α = 85.13 °, β = 81.65 °, γ = 86.76 °
Mg ×1; neighbours 5 O at 1.97–2.11 Å
Mg ×1; neighbours 5 O at 2.00–2.35 Å
Mg ×1; neighbours 4 O at 1.94–1.99 Å
Mg ×1; neighbours 5 O at 1.99–2.18 Å
Te ×1; neighbours 4 O at 1.88–2.18 Å
Te ×1; neighbours 1 O at 1.80 Å, 4 Br at 2.75–3.05 Å
Te ×1; neighbours 4 O at 1.83–2.17 Å
Te ×1; neighbours 4 O at 1.83–2.15 Å
Br ×1; neighbours 1 O at 1.81 Å, 1 Te at 3.05 Å
Br ×1; neighbours 1 O at 1.76 Å, 1 Te at 2.77 Å
Br ×1; neighbours 2 O at 2.04–2.06 Å
Br ×1; neighbours 1 O at 1.90 Å
Br ×1; neighbours 1 O at 1.83 Å
Br ×1; neighbours 1 Br at 2.31 Å
Br ×1; neighbours 1 O at 1.73 Å, 1 Te at 2.75 Å
Br ×1; neighbours 2 O at 2.03–2.12 Å
Br ×1; neighbours 1 O at 1.74 Å, 1 Br at 2.39 Å
Br ×1; neighbours 2 O at 1.98–2.10 Å
Br ×1; neighbours 1 O at 1.83 Å
Br ×1; neighbours 1 O at 1.83 Å
Br ×1; neighbours 1 Br at 2.31 Å
Br ×1; neighbours 1 O at 2.18 Å, 1 Br at 2.39 Å
Br ×1; neighbours 2 O at 2.01–2.12 Å
Br ×1; neighbours 1 O at 1.84 Å
Br ×1; neighbours 1 O at 1.81 Å
Br ×1; neighbours 1 O at 1.85 Å
Br ×1; neighbours 1 O at 1.78 Å, 1 Te at 2.92 Å
Br ×1; neighbours 1 O at 1.86 Å
Br ×1; neighbours 1 O at 1.83 Å
Br ×1; neighbours 1 O at 1.84 Å
Br ×1; neighbours 2 O at 1.69–1.79 Å
Br ×1; neighbours 2 O at 2.02–2.05 Å
O ×1; neighbours 1 Te at 1.88 Å, 1 Mg at 2.04 Å, 1 Br at 2.18 Å
O ×1; neighbours 1 Br at 1.69 Å, 1 Mg at 1.97 Å
O ×1; neighbours 1 Te at 1.83 Å, 1 Br at 2.10 Å
O ×1; neighbours 1 Te at 1.94 Å, 1 Br at 2.01 Å, 1 Mg at 2.11 Å
O ×1; neighbours 1 Br at 1.85 Å, 1 Mg at 2.09 Å, 1 Te at 2.18 Å
O ×1; neighbours 1 Te at 1.83 Å, 1 Mg at 2.01 Å
O ×1; neighbours 1 Br at 1.86 Å, 1 Te at 2.05 Å, 1 Mg at 2.10 Å
O ×1; neighbours 1 Br at 1.78 Å, 1 Mg at 1.99 Å
O ×1; neighbours 1 Br at 1.84 Å, 1 Mg at 2.04 Å, 1 Te at 2.17 Å
O ×1; neighbours 2 Br at 1.83–2.05 Å, 1 Mg at 2.02 Å
O ×1; neighbours 2 Br at 1.84–2.02 Å, 1 Mg at 1.99 Å
O ×1; neighbours 2 Br at 1.79–2.12 Å, 1 Mg at 2.13 Å
O ×1; neighbours 1 Br at 1.76 Å, 1 Mg at 1.99 Å
O ×1; neighbours 1 Te at 1.80 Å
O ×1; neighbours 1 Te at 1.88 Å, 1 Mg at 2.00 Å
O ×1; neighbours 2 Br at 1.81–2.06 Å, 1 Mg at 2.04 Å
O ×1; neighbours 2 Br at 1.81–2.12 Å, 1 Mg at 2.18 Å
O ×1; neighbours 2 Br at 1.83–2.04 Å, 1 Mg at 2.00 Å
O ×1; neighbours 2 Br at 1.90–2.03 Å, 1 Te at 2.15 Å
O ×1; neighbours 1 Br at 1.73 Å, 1 Mg at 1.94 Å
O ×1; neighbours 1 Te at 1.88 Å, 1 Br at 1.98 Å
O ×1; neighbours 1 Br at 1.74 Å, 1 Mg at 1.97 Å
O ×1; neighbours 1 Br at 1.83 Å, 1 Te at 2.03 Å
O ×1; neighbours 1 Br at 1.83 Å, 1 Te at 2.08 Å, 1 Mg at 2.35 Å
Volume 319.2 Å³ per formula unit, formation energy -6.05 eV per formula unit

---

### MgVBr2O
Space group C2/m (No. 12), 10 atoms in the conventional cell
Cell: a = 12.939 Å, b = 3.921 Å, c = 4.245 Å, β = 108.96 °
Mg ×2; neighbours 2 O at 1.96 Å, 4 Br at 2.77 Å
V ×2; neighbours 2 O at 2.12 Å, 4 Br at 2.65 Å
Br ×4; neighbours 2 V at 2.65 Å, 2 Mg at 2.77 Å
O ×2; neighbours 2 Mg at 1.96 Å, 2 V at 2.12 Å
Volume 101.8 Å³ per formula unit, formation energy -8.56 eV per formula unit

---

### MgVBr2O
Space group Cm (No. 8), 10 atoms in the conventional cell
Cell: a = 12.471 Å, b = 3.774 Å, c = 4.705 Å, β = 103.88 °
Mg ×2; neighbours 1 O at 1.88 Å, 3 Br at 2.51–2.54 Å
V ×2; neighbours 2 O at 1.99 Å, 3 Br at 2.68–2.89 Å
Br ×2; neighbours 1 Mg at 2.51 Å, 2 V at 2.68–2.89 Å
Br ×2; neighbours 2 Mg at 2.54 Å, 1 V at 2.77 Å
O ×2; neighbours 1 Mg at 1.88 Å, 2 V at 1.99 Å
Volume 107.5 Å³ per formula unit, formation energy -7.68 eV per formula unit

---

### MgWBr4O
Space group Cm (No. 8), 14 atoms in the conventional cell
Cell: a = 13.230 Å, b = 3.854 Å, c = 9.032 Å, β = 131.85 °
Mg ×2; neighbours 1 O at 2.27 Å, 5 Br at 2.54–2.66 Å
W ×2; neighbours 2 O at 1.94 Å, 4 Br at 2.44–2.68 Å
Br ×2; neighbours 2 Mg at 2.66 Å, 1 W at 2.68 Å
Br ×2; neighbours 1 W at 2.44 Å
Br ×2; neighbours 1 W at 2.65 Å, 2 Mg at 2.65 Å
Br ×2; neighbours 1 W at 2.54 Å, 1 Mg at 2.54 Å
O ×2; neighbours 2 W at 1.94 Å, 1 Mg at 2.27 Å
Volume 171.5 Å³ per formula unit, formation energy -8.60 eV per formula unit

---

### MgW2Br4O4
Space group Pm (No. 6), 11 atoms in the conventional cell
Cell: a = 7.670 Å, b = 3.795 Å, c = 8.610 Å, β = 90.75 °
Mg ×1; neighbours 4 O at 2.25 Å, 4 Br at 2.88 Å
W ×1; neighbours 4 O at 1.86–1.99 Å, 2 Br at 2.43–2.64 Å
W ×1; neighbours 4 O at 1.86–1.99 Å, 2 Br at 2.43–2.64 Å
Br ×1; neighbours 1 W at 2.43 Å
Br ×1; neighbours 1 W at 2.64 Å, 2 Mg at 2.88 Å
Br ×1; neighbours 1 W at 2.43 Å
Br ×1; neighbours 1 W at 2.64 Å, 2 Mg at 2.88 Å
O ×1; neighbours 2 W at 1.91 Å, 1 Mg at 2.26 Å
O ×1; neighbours 2 W at 1.99 Å, 2 Mg at 2.25 Å
O ×1; neighbours 2 W at 1.91 Å, 1 Mg at 2.27 Å
O ×1; neighbours 2 W at 1.86 Å
Volume 250.6 Å³ per formula unit, formation energy -17.11 eV per formula unit

---

### MgWBr4O
Space group Cm (No. 8), 14 atoms in the conventional cell
Cell: a = 13.343 Å, b = 3.790 Å, c = 8.575 Å, β = 127.48 °
Mg ×2; neighbours 6 Br at 2.61–2.80 Å
W ×2; neighbours 2 O at 1.90 Å, 4 Br at 2.54–2.61 Å
Br ×2; neighbours 1 W at 2.54 Å, 1 Mg at 2.65 Å
Br ×2; neighbours 1 W at 2.61 Å, 2 Mg at 2.80 Å
Br ×2; neighbours 1 W at 2.54 Å, 1 Mg at 2.61 Å
Br ×2; neighbours 1 W at 2.61 Å, 2 Mg at 2.76 Å
O ×2; neighbours 2 W at 1.90 Å
Volume 172.1 Å³ per formula unit, formation energy -8.62 eV per formula unit